Relaxed crystal structures (computed, machine-learned potential, ±0.03 eV per atom)

Sr3CaO4
Space group Pm-3m (No. 221), 8 atoms in the conventional cell
Cell: a = 5.065 Å
Sr ×3 at 0.0000 0.0000 0.5000; neighbours 6 O at 2.53 Å
Ca ×1 at 0.5000 0.5000 0.5000; neighbours 6 O at 2.53 Å
O ×1 at 0.0000 0.0000 0.0000; neighbours 6 Sr at 2.53 Å
O ×3 at 0.5000 0.5000 0.0000; neighbours 2 Ca at 2.53 Å, 4 Sr at 2.53 Å
Volume 129.9 Å³ per formula unit, formation energy -24.75 eV per formula unit
Same arrangement of atoms: Mg3WO4, NaMg3O4, Mg3CrO4, TaV3N4

BiSi2O6
Space group Pbca (No. 61), 72 atoms in the conventional cell
Cell: a = 5.104 Å, b = 19.441 Å, c = 9.749 Å
Si ×8 at 0.0333 0.2315 0.6677; neighbours 4 O at 1.61–1.63 Å
Si ×8 at 0.2198 0.5216 0.8328; neighbours 4 O at 1.61–1.64 Å
Bi ×8 at 0.8898 0.1234 0.0172; neighbours 4 O at 2.03–2.16 Å
O ×8 at 0.4171 0.6965 0.5181; neighbours 1 Si at 1.63 Å, 1 Bi at 2.14 Å
O ×8 at 0.7798 0.9434 0.0189; neighbours 1 Si at 1.63 Å, 1 Bi at 2.16 Å
O ×8 at 0.2177 0.0610 0.3421; neighbours 1 Si at 1.61 Å, 1 Bi at 2.03 Å
O ×8 at 0.4341 0.9516 0.2199; neighbours 2 Si at 1.63 Å
O ×8 at 0.4478 0.8140 0.6598; neighbours 1 Si at 1.61 Å, 1 Bi at 2.03 Å
O ×8 at 0.7490 0.7041 0.7230; neighbours 2 Si at 1.63 Å
Volume 120.9 Å³ per formula unit, formation energy -20.09 eV per formula unit

Fe2O3
Space group Pbcn (No. 60), 20 atoms in the conventional cell
Cell: a = 7.356 Å, b = 5.043 Å, c = 5.176 Å
Fe ×8 at 0.6132 0.7482 0.5294; neighbours 6 O at 1.95–2.12 Å
O ×8 at 0.3463 0.8915 0.6009; neighbours 4 Fe at 1.96–2.12 Å
O ×4 at 0.5000 0.4512 0.7500; neighbours 4 Fe at 1.95–2.06 Å
Volume 48.0 Å³ per formula unit, formation energy -8.36 eV per formula unit

---

Relaxed crystal structures (±0.03 eV/atom)

MgV4O5F7
Space group P1 (No. 1), 17 atoms in the conventional cell
Cell: a = 4.978 Å, b = 5.355 Å, c = 8.829 Å, α = 72.54 °, β = 74.73 °, γ = 63.41 °
Mg ×1 at 0.5615 0.7408 0.1461; neighbours 3 O at 1.96–2.16 Å, 3 F at 1.96–2.12 Å
V ×1 at 0.8068 0.7342 0.7468; neighbours 3 O at 1.62–2.01 Å, 3 F at 1.94–2.10 Å
V ×1 at 0.5366 0.4981 0.5058; neighbours 3 O at 1.63–2.03 Å, 3 F at 1.94–2.04 Å
V ×1 at 0.2108 0.2601 0.2582; neighbours 2 O at 1.82–1.99 Å, 4 F at 1.91–2.06 Å
V ×1 at 0.0102 0.0111 0.9823; neighbours 2 O at 1.72–1.83 Å, 4 F at 1.89–2.11 Å
O ×1 at 0.8243 0.8166 0.9410; neighbours 2 V at 1.83–1.93 Å, 1 Mg at 1.98 Å
O ×1 at 0.8016 0.4424 0.3080; neighbours 2 V at 1.82–1.90 Å, 1 Mg at 1.96 Å
O ×1 at 0.1626 0.5764 0.6768; neighbours 2 V at 1.62–2.03 Å
O ×1 at 0.1763 0.1309 0.0776; neighbours 2 V at 1.72–1.99 Å, 1 Mg at 2.16 Å
O ×1 at 0.6684 0.6616 0.5766; neighbours 2 V at 1.63–2.01 Å
F ×1 at 0.3202 0.3187 0.4327; neighbours 2 V at 1.91–2.04 Å
F ×1 at 0.3324 0.9271 0.8105; neighbours 2 V at 1.89–2.10 Å
F ×1 at 0.7604 0.3825 0.8784; neighbours 2 V at 1.91–1.97 Å
F ×1 at 0.7502 0.1174 0.6242; neighbours 2 V at 1.94 Å
F ×1 at 0.2811 0.8476 0.3635; neighbours 2 V at 2.00–2.03 Å, 1 Mg at 2.12 Å
F ×1 at 0.2688 0.6135 0.1168; neighbours 1 Mg at 1.96 Å, 2 V at 2.03–2.11 Å
F ×1 at 0.6654 0.0494 0.1762; neighbours 1 Mg at 2.04 Å, 2 V at 2.06 Å
Volume 198.5 Å³ per formula unit, formation energy -2.876 eV/atom

Ba2CoF6
Space group I4/mmm (No. 139), 18 atoms in the conventional cell
Cell: a = 4.094 Å, c = 15.993 Å
Ba ×4 at 0.0000 0.0000 0.1513; neighbours 12 F at 2.59–3.17 Å
Co ×2 at 0.0000 0.0000 0.5000; neighbours 6 F at 1.95–2.05 Å
F ×4 at 0.5000 0.5000 0.1220; neighbours 1 Co at 1.95 Å, 4 Ba at 2.93 Å
F ×4 at 0.5000 0.0000 0.2500; neighbours 4 Ba at 2.59 Å
F ×4 at 0.0000 0.5000 0.0000; neighbours 2 Co at 2.05 Å, 4 Ba at 3.17 Å
Volume 134.1 Å³ per formula unit, formation energy -3.565 eV/atom
Same arrangement of atoms: Ba2CuF6, Ba2NiF6, Ba2ZnF6